## Lowest-energy products of mixtures of solids, 0 K (computed, machine-learned potential)

Ga2Se3 + Pr2Se3: no products of lower energy found
4 PrBr3 + Dy -> DyBr2 + 2 Pr2Br5   -0.05 ± 0.3 eV
5 Cs2Se + 6 Np2Se5 -> 5 Cs2Se3 + 4 Np3Se5   -2.81 ± 1.2 eV
6 TiTe2 + 8 Tm -> Ti + Ti5Te4 + 8 TmTe   -18.25 ± 1 eV


3 ZrF4 + 4 Dy = 3 Zr + 4 DyF3   -1041 ± 40 kJ/mol
3 NiS + 2 Gd = 3 Ni + Gd2S3   -880 ± 30 kJ/mol
OsTe2 + UTe3: no products of lower energy found
ScCl3 + Pt: no products of lower energy found
YbCl3 + TmCl3: no products of lower energy found
PdBr2 + ZnBr2: no products of lower energy found
CsI + TlI: no products of lower energy found
CuF2 + LiF: no products of lower energy found